## Relaxed crystal structures (calculated, from a machine-learned potential, ±0.03 eV/atom)

### Pr4OsI5
Space group C2/m (No. 12), 20 atoms in the conventional cell
Cell: a = 19.133 Å, b = 4.262 Å, c = 9.087 Å, β = 104.16 °
Pr ×4 at 0.1423 0.0000 0.0743
Pr ×4 at 0.0011 0.5000 0.2168
Os ×2 at 0.0000 0.0000 0.0000
I ×4 at 0.3267 0.0000 0.1735
I ×4 at 0.3276 0.0000 0.6535
I ×2 at 0.0000 0.0000 0.5000
Volume 359.2 Å³ per formula unit, formation energy -1.228 eV/atom

---

### Tb6OsI10
Space group P-1 (No. 2), 17 atoms in the conventional cell
Cell: a = 7.565 Å, b = 9.524 Å, c = 9.545 Å, α = 107.71 °, β = 97.12 °, γ = 105.24 °
Tb ×2 at 0.3609 0.1297 0.1694
Tb ×2 at 0.9731 0.2896 0.0872
Tb ×2 at 0.8858 0.9614 0.2461
Os ×1 at 0.0000 0.0000 0.0000
I ×2 at 0.3669 0.4634 0.2780
I ×2 at 0.7947 0.2703 0.3606
I ×2 at 0.5491 0.1900 0.9050
I ×2 at 0.7274 0.9099 0.5336
I ×2 at 0.9100 0.6279 0.1854
Volume 616.3 Å³ per formula unit, formation energy -1.356 eV/atom

---

### Y6OsI10
Space group P-1 (No. 2), 17 atoms in the conventional cell
Cell: a = 7.575 Å, b = 9.409 Å, c = 9.616 Å, α = 107.83 °, β = 97.24 °, γ = 104.99 °
Y ×2 at 0.1164 0.0412 0.7500
Y ×2 at 0.9716 0.2762 0.0812
Y ×2 at 0.3639 0.1333 0.1726
Os ×1 at 0.0000 0.0000 0.0000
I ×2 at 0.3600 0.4638 0.2778
I ×2 at 0.2722 0.0911 0.4682
I ×2 at 0.0900 0.3737 0.8191
I ×2 at 0.4470 0.8098 0.0921
I ×2 at 0.7963 0.2708 0.3566
Volume 614.3 Å³ per formula unit, formation energy -1.362 eV/atom

---

### PI3
Space group P6_3 (No. 173), 8 atoms in the conventional cell
Cell: a = 7.020 Å, c = 7.254 Å
P ×2 at 0.6667 0.3333 0.6469
I ×6 at 0.3402 0.3115 0.4997
Volume 154.8 Å³ per formula unit, formation energy -0.061 eV/atom